# Crystal structures (computed, from a machine-learned potential, ±3 kJ/mol per atom)

### SrCrSnWO6
Space group F-43m (No. 216), 40 atoms in the conventional cell
Cell: a = 7.806 Å
Sr ×4 at 0.7500 0.2500 0.7500; neighbours 12 O at 2.76 Å
Cr ×4 at 0.5000 0.0000 0.0000; neighbours 6 O at 1.96 Å
Sn ×4 at 0.2500 0.2500 0.7500; neighbours 12 O at 2.76 Å
W ×4 at 0.0000 0.0000 0.0000; neighbours 6 O at 1.94 Å
O ×24 at 0.7511 0.5000 0.5000; neighbours 1 W at 1.94 Å, 1 Cr at 1.96 Å, 2 Sn at 2.76 Å, 2 Sr at 2.76 Å
Volume 118.9 Å³ per formula unit, formation energy -2181 kJ/mol
Same arrangement of atoms: SrHfSnNbO6, KEuMnBiO6, BaInHfNbO6, KLaTbBiO6

### Sr4Cr3O10
Space group I4/mmm (No. 139), 34 atoms in the conventional cell
Cell: a = 3.796 Å, c = 27.664 Å
Sr ×4 at 0.0000 0.0000 0.2980; neighbours 9 O at 2.48–2.69 Å
Sr ×4 at 0.0000 0.0000 0.4320; neighbours 12 O at 2.67–2.70 Å
Cr ×4 at 0.0000 0.0000 0.1387; neighbours 6 O at 1.90–1.96 Å
Cr ×2 at 0.0000 0.0000 0.0000; neighbours 6 O at 1.88–1.90 Å
O ×4 at 0.0000 0.0000 0.2082; neighbours 1 Cr at 1.92 Å, 5 Sr at 2.48–2.69 Å
O ×8 at 0.0000 0.5000 0.1376; neighbours 2 Cr at 1.90 Å, 4 Sr at 2.60–2.70 Å
O ×4 at 0.0000 0.0000 0.0679; neighbours 2 Cr at 1.88–1.96 Å, 4 Sr at 2.68 Å
O ×4 at 0.5000 0.0000 0.5000; neighbours 2 Cr at 1.90 Å, 4 Sr at 2.67 Å
Volume 199.3 Å³ per formula unit, formation energy -4439 kJ/mol
Same arrangement of atoms: Ba4Zr3S10, Sr4Ir3O10, Sr4V3O10, Ba4Hf3S10

### SrCrO2
Space group Cmmm (No. 65), 16 atoms in the conventional cell
Cell: a = 6.787 Å, b = 7.972 Å, c = 3.986 Å
Sr ×4 at 0.5000 0.2470 0.0000; neighbours 8 O at 2.61–2.63 Å
Cr ×4 at 0.7614 0.0000 0.5000; neighbours 4 O at 1.99 Å
O ×4 at 0.7524 0.0000 0.0000; neighbours 2 Cr at 1.99 Å, 4 Sr at 2.61–2.63 Å
O ×4 at 0.2500 0.2500 0.5000; neighbours 2 Cr at 1.99 Å, 4 Sr at 2.62 Å
Volume 53.9 Å³ per formula unit, formation energy -968 kJ/mol

### Sr4Cr3O9
Space group P1 (No. 1), 48 atoms in the conventional cell
Cell: a = 7.732 Å, b = 9.589 Å, c = 9.595 Å, α = 119.94 °, β = 90.05 °, γ = 90.13 °
Sr ×1 at 0.9932 0.3321 0.0307; neighbours 8 O at 2.42–2.71 Å
Sr ×1 at 0.7490 0.3008 0.3322; neighbours 9 O at 2.41–3.37 Å
Sr ×1 at 0.2406 0.6405 0.9981; neighbours 9 O at 2.41–3.13 Å
Sr ×1 at 0.2340 0.0040 0.6437; neighbours 9 O at 2.43–3.23 Å
Sr ×1 at 0.7511 0.0307 0.6966; neighbours 8 O at 2.41–2.74 Å
Sr ×1 at 0.2365 0.3592 0.3617; neighbours 9 O at 2.45–3.18 Å
Sr ×1 at 0.9911 0.9678 0.3022; neighbours 8 O at 2.43–2.74 Å
Sr ×1 at 0.9938 0.7022 0.6683; neighbours 8 O at 2.44–2.71 Å
Sr ×1 at 0.5033 0.0042 0.3516; neighbours 9 O at 2.47–3.16 Å
Sr ×1 at 0.7466 0.6677 0.9696; neighbours 9 O at 2.39–3.30 Å
Sr ×1 at 0.4989 0.6493 0.6567; neighbours 9 O at 2.47–3.08 Å
Sr ×1 at 0.4967 0.3424 0.9916; neighbours 9 O at 2.47–3.05 Å
Cr ×1 at 0.8771 0.0019 0.9994; neighbours 6 O at 1.95–1.99 Å, 1 Cr at 2.54 Å
Cr ×1 at 0.4195 0.6673 0.3327; neighbours 6 O at 1.94–2.01 Å, 2 Cr at 2.50–2.60 Å
Cr ×1 at 0.3290 0.3326 0.6672; neighbours 6 O at 1.95–1.99 Å, 1 Cr at 2.50 Å
Cr ×1 at 0.7554 0.6623 0.3324; neighbours 6 O at 1.91–2.03 Å, 1 Cr at 2.60 Å
Cr ×1 at 0.2167 0.0031 0.0068; neighbours 6 O at 1.85–2.09 Å, 1 Cr at 2.57 Å
Cr ×1 at 0.6522 0.3322 0.6657; neighbours 6 O at 1.95–1.98 Å, 1 Cr at 2.50 Å
Cr ×1 at 0.5486 0.9969 0.9987; neighbours 6 O at 1.93–2.04 Å, 2 Cr at 2.54–2.57 Å
Cr ×1 at 0.0962 0.6670 0.3333; neighbours 6 O at 1.95–2.01 Å, 1 Cr at 2.50 Å
Cr ×1 at 0.9905 0.3380 0.6670; neighbours 6 O at 1.93–2.02 Å
O ×1 at 0.2572 0.4953 0.1794; neighbours 2 Cr at 2.01 Å, 4 Sr at 2.49–2.72 Å
O ×1 at 0.4905 0.3320 0.5058; neighbours 2 Cr at 1.98 Å, 4 Sr at 2.49–2.73 Å
O ×1 at 0.3736 0.0615 0.8935; neighbours 2 Cr at 1.89–1.96 Å, 2 Sr at 2.43–2.55 Å
O ×1 at 0.3816 0.8248 0.9335; neighbours 2 Cr at 1.93–1.96 Å, 3 Sr at 2.41–3.30 Å
O ×1 at 0.9314 0.5203 0.3502; neighbours 2 Cr at 1.96–1.99 Å, 4 Sr at 2.46–2.86 Å
O ×1 at 0.0474 0.8430 0.9892; neighbours 2 Cr at 1.96–1.98 Å, 4 Sr at 2.49–2.82 Å
O ×1 at 0.8165 0.1740 0.5172; neighbours 2 Cr at 1.95–2.02 Å, 4 Sr at 2.44–2.90 Å
O ×1 at 0.1567 0.1858 0.5147; neighbours 2 Cr at 1.95 Å, 4 Sr at 2.43–3.16 Å
O ×1 at 0.0403 0.1544 0.1628; neighbours 2 Cr at 1.97–2.01 Å, 4 Sr at 2.46–2.74 Å
O ×1 at 0.2574 0.8213 0.3162; neighbours 2 Cr at 2.00 Å, 4 Sr at 2.49–2.74 Å
O ×1 at 0.9288 0.6517 0.1722; neighbours 2 Cr at 1.96–2.00 Å, 4 Sr at 2.47–2.91 Å
O ×1 at 0.3750 0.1042 0.1729; neighbours 2 Cr at 1.85–1.99 Å, 3 Sr at 2.45–3.37 Å
O ×1 at 0.9313 0.8285 0.4777; neighbours 2 Cr at 1.95–2.03 Å, 4 Sr at 2.46–2.85 Å
O ×1 at 0.1604 0.4894 0.6739; neighbours 2 Cr at 1.93–1.97 Å, 4 Sr at 2.44–3.08 Å
O ×1 at 0.0374 0.0116 0.8475; neighbours 2 Cr at 1.95–2.09 Å, 4 Sr at 2.45–2.70 Å
O ×1 at 0.4908 0.1726 0.6678; neighbours 2 Cr at 1.98 Å, 4 Sr at 2.49–2.69 Å
O ×1 at 0.1621 0.3269 0.8161; neighbours 2 Cr at 1.95–1.99 Å, 4 Sr at 2.42–3.05 Å
O ×1 at 0.7152 0.1730 0.0232; neighbours 2 Cr at 1.99–2.04 Å, 4 Sr at 2.47–2.74 Å
O ×1 at 0.5857 0.6603 0.1782; neighbours 2 Cr at 1.94–1.97 Å, 4 Sr at 2.39–3.13 Å
O ×1 at 0.7176 0.8507 0.8272; neighbours 2 Cr at 1.99–2.02 Å, 4 Sr at 2.47–2.72 Å
O ×1 at 0.5879 0.5191 0.3394; neighbours 2 Cr at 1.91–1.95 Å, 4 Sr at 2.41–3.18 Å
O ×1 at 0.2580 0.6840 0.5043; neighbours 2 Cr at 2.00 Å, 4 Sr at 2.49–2.71 Å
O ×1 at 0.8181 0.4830 0.6563; neighbours 2 Cr at 1.97 Å, 4 Sr at 2.45–2.94 Å
O ×1 at 0.8212 0.3416 0.8222; neighbours 2 Cr at 1.96 Å, 4 Sr at 2.44–2.99 Å
O ×1 at 0.5899 0.8209 0.4773; neighbours 2 Cr at 1.94 Å, 4 Sr at 2.41–3.23 Å
O ×1 at 0.4923 0.4923 0.8263; neighbours 2 Cr at 1.98 Å, 4 Sr at 2.49–2.71 Å
O ×1 at 0.7184 0.9760 0.1487; neighbours 2 Cr at 1.99–2.03 Å, 4 Sr at 2.47–2.72 Å
Volume 205.5 Å³ per formula unit, formation energy -4267 kJ/mol

* * *

# SrMg6Cr polymorphs (±7 meV/atom)

A) Pm, 201.9 Å³ per formula unit, relative energy 0 meV/atom; a = 5.566 Å, b = 5.050 Å, c = 7.187 Å, β = 91.5 °
   Sr (0.181, 0.500, 0.480): 2 Cr at 3.39 Å, 12 Mg at 3.39–4.00 Å
   Mg (0.677, 0.500, 0.792): 1 Cr at 3.01 Å, 8 Mg at 3.14–3.29 Å, 2 Sr at 3.51–3.64 Å
   Mg (0.180, 0.500, 0.000): 8 Mg at 3.08–3.18 Å, 2 Cr at 3.10–3.23 Å, 2 Sr at 3.45–3.74 Å
   Mg (0.859, 0.000, 0.033): 9 Mg at 3.00–3.46 Å, 2 Cr at 3.02 Å
   Mg (0.371, 0.000, 0.200): 6 Mg at 2.95–3.08 Å, 2 Cr at 3.03 Å, 2 Sr at 3.41 Å
   Mg (0.320, 0.000, 0.780): 8 Mg at 3.02–3.46 Å, 2 Sr at 3.39 Å
   Mg (0.739, 0.000, 0.503): 5 Mg at 2.95–3.46 Å, 2 Cr at 3.30 Å, 4 Sr at 3.53–4.00 Å
   Cr (0.673, 0.500, 0.210): 9 Mg at 3.01–3.30 Å, 2 Sr at 3.39 Å
B) Amm2, 203.2 Å³ per formula unit, relative energy 42 meV/atom; a = 5.072 Å, b = 6.428 Å, c = 12.463 Å
   Sr (0.000, 0.500, 0.306): 10 Mg at 3.27–3.69 Å, 2 Cr at 3.31 Å
   Mg (0.000, 0.248, 0.073): 7 Mg at 3.06–3.32 Å, 2 Cr at 3.11 Å, 2 Sr at 3.32–3.69 Å
   Mg (0.000, 0.000, 0.355): 8 Mg at 3.16–3.28 Å, 2 Sr at 3.27 Å
   Mg (0.500, 0.752, 0.435): 1 Cr at 2.96 Å, 7 Mg at 3.06–3.46 Å, 2 Sr at 3.42 Å
   Mg (0.500, 0.000, 0.188): 8 Mg at 3.28–3.46 Å, 2 Cr at 3.28 Å
   Cr (0.500, 0.500, 0.135): 8 Mg at 2.96–3.28 Å, 2 Sr at 3.31 Å

* * *

# SrMg14Cr polymorphs (±2 kcal/mol)

a) P-6m2, 382.5 Å³ per formula unit, relative energy 0.8 kcal/mol; a = 6.525 Å, c = 10.373 Å
   Sr: 12 Mg at 3.26–3.35 Å
   Mg: 10 to 12 Mg at 3.08–3.40 Å, 0 to 2 Sr at 3.26–3.35 Å, 0 to 2 Cr at 3.06–3.26 Å
   Cr: 12 Mg at 3.06–3.26 Å
b) Amm2, 381.8 Å³ per formula unit, relative energy 0.0 kcal/mol; a = 10.396 Å, b = 6.407 Å, c = 11.465 Å
   Sr: 2 Cr at 3.21 Å, 10 Mg at 3.26–3.33 Å
   Mg: 8 to 12 Mg at 3.08–3.37 Å, 0 to 2 Cr at 3.07–3.50 Å, 0 to 2 Sr at 3.26–3.33 Å
   Cr: 10 Mg at 3.07–3.50 Å, 2 Sr at 3.21 Å

* * *

# Crystal structure (±0.7 kcal/mol per atom)

### SrCr2O4
Space group Pmmn (No. 59), 28 atoms in the conventional cell, origin choice 2
Cell: a = 5.876 Å, b = 11.579 Å, c = 5.101 Å
Sr ×2 at 0.2500 0.2500 0.3589; neighbours 6 O at 2.41–2.54 Å
Sr ×2 at 0.2500 0.7500 0.0445; neighbours 6 O at 2.40–2.55 Å
Cr ×4 at 0.7500 0.5071 0.0039; neighbours 6 O at 1.96–2.04 Å
Cr ×4 at 0.5000 0.0000 0.5000; neighbours 6 O at 1.97–2.03 Å
O ×4 at 0.7500 0.9083 0.3357; neighbours 3 Cr at 1.96–2.00 Å, 1 Sr at 2.41 Å
O ×4 at 0.7500 0.0847 0.6722; neighbours 3 Cr at 1.97–2.00 Å, 1 Sr at 2.40 Å
O ×8 at 0.5032 0.0941 0.1652; neighbours 3 Cr at 1.99–2.04 Å, 2 Sr at 2.54 Å
Volume 86.8 Å³ per formula unit, formation energy -428 kcal/mol

* * *

# Crystal structure (±0.03 eV per atom)

### SrCaCrF7
Space group Pnma (No. 62), 40 atoms in the conventional cell
Cell: a = 7.907 Å, b = 7.260 Å, c = 9.815 Å
Sr ×4 at 0.3037 0.7500 0.1083
Ca ×4 at 0.1210 0.7500 0.7564
Cr ×4 at 0.3167 0.7500 0.4443
F ×4 at 0.1071 0.7500 0.3561
F ×4 at 0.0371 0.7500 0.9776
F ×8 at 0.2403 0.5769 0.5773
F ×4 at 0.3765 0.7500 0.8610
F ×8 at 0.1157 0.0654 0.8170
Volume 140.9 Å³ per formula unit, formation energy -37.56 eV per formula unit

* * *

# Sr2TCrO6 (Fm-3m), T = La, Gd, Tb and Dy (±0.03 eV/atom)

- Sr2LaCrO6: a 8.304 Å, volume per formula unit 143.2 Å³, T–O distance 2.30 Å, formation energy from the elements -2.707 eV/atom
- Sr2GdCrO6: a 8.115 Å, volume per formula unit 133.6 Å³, T–O distance 2.20 Å, formation energy from the elements -2.836 eV/atom
- Sr2TbCrO6: a 8.017 Å, volume per formula unit 128.8 Å³, T–O distance 2.11 Å, formation energy from the elements -2.948 eV/atom
- Sr2DyCrO6: a 8.061 Å, volume per formula unit 131.0 Å³, T–O distance 2.17 Å, formation energy from the elements -2.890 eV/atom